## Relaxed crystal structures (computed, ±0.05 eV/atom)

### YbPmRh2
Space group Fm-3m (No. 225), 16 atoms in the conventional cell
Cell: a = 6.797 Å
Yb ×4 at 0.0000 0.5000 0.5000
Pm ×4 at 0.5000 0.0000 0.0000
Rh ×8 at 0.7500 0.2500 0.7500
Volume 78.5 Å³ per formula unit, formation energy -0.656 eV/atom
Same arrangement of atoms: HoCu2In, MgErPd2, LuRh2Tl, TbRh2Cd

### PmTmRu2
Space group Fm-3m (No. 225), 16 atoms in the conventional cell
Cell: a = 6.755 Å
Pm ×4 at 0.0000 0.0000 0.5000
Tm ×4 at 0.0000 0.5000 0.5000
Ru ×8 at 0.2500 0.7500 0.7500
Volume 77.1 Å³ per formula unit, formation energy -0.267 eV/atom
Same arrangement of atoms: GdYIr2, MgGdRh2, LiAcRh2, LiHoAu2

### PmS2
Space group Amm2 (No. 38), 12 atoms in the conventional cell
Cell: a = 5.229 Å, b = 4.100 Å, c = 12.655 Å
Pm ×2 at 0.0000 0.5000 0.8526
Pm ×2 at 0.5000 0.0000 0.0673
S ×2 at 0.5000 0.5000 0.9231
S ×4 at 0.2018 0.0000 0.7052
S ×2 at 0.0000 0.0000 0.9968
Volume 67.8 Å³ per formula unit, formation energy -2.038 eV/atom

### PmS3
Space group P6_3mc (No. 186), 8 atoms in the conventional cell
Cell: a = 5.431 Å, c = 6.665 Å
Pm ×2 at 0.6667 0.3333 0.3543
S ×6 at 0.3322 0.1661 0.7152
Volume 85.1 Å³ per formula unit, formation energy -1.124 eV/atom
Same arrangement of atoms: NdS3, PrS3, LaSe3

### PmSe2
Space group P2_1/c (No. 14), 12 atoms in the conventional cell
Cell: a = 8.329 Å, b = 4.127 Å, c = 8.266 Å, β = 90.06 °
Pm ×4 at 0.2248 0.7231 0.8729
Se ×4 at 0.5022 0.8152 0.1181
Se ×4 at 0.1330 0.2438 0.6250
Volume 71.0 Å³ per formula unit, formation energy -1.928 eV/atom

### PmSe
Space group R3m (No. 160), 12 atoms in the conventional cell
Cell: a = 4.027 Å, c = 21.682 Å
Pm ×3 at 0.6667 0.3333 0.1503
Pm ×3 at 0.6667 0.3333 0.9747
Se ×3 at 0.0000 0.0000 0.2306
Se ×3 at 0.0000 0.0000 0.0612
Volume 50.8 Å³ per formula unit, formation energy -2.108 eV/atom
Same arrangement of atoms: TbSe

### PmSe2
Space group P4/nmm (No. 129), 6 atoms in the conventional cell, origin choice 2
Cell: a = 4.092 Å, c = 8.367 Å
Pm ×2 at 0.2500 0.2500 0.7253
Se ×2 at 0.2500 0.7500 0.0000
Se ×2 at 0.2500 0.2500 0.3667
Volume 70.0 Å³ per formula unit, formation energy -1.902 eV/atom
Same arrangement of atoms: SmS2, LaSe2, GdS2, GdO2

### Pm3Si
Space group Pm-3m (No. 221), 4 atoms in the conventional cell
Cell: a = 4.650 Å
Pm ×3 at 0.5000 0.0000 0.0000
Si ×1 at 0.5000 0.5000 0.5000
Volume 100.5 Å³ per formula unit, formation energy -0.345 eV/atom
Same arrangement of atoms: Pm3Tl, Sm3Hf, Ta3Bi, Pa3Si